Crystal structures of CuN2S2O14 (calculated, from a machine-learned potential, ±12 kJ/mol)

1) P2_1, 326.1 Å³ per formula unit, energy above the lowest 817.7 kJ/mol; a = 7.211 Å, b = 11.796 Å, c = 7.692 Å, β = 94.6 °
   Cu: 4 O at 1.82–1.89 Å
   S: 2 O at 1.43 Å
   N: 1 O at 1.15 Å
   O: 0 to 1 N at 1.15 Å, 0 to 1 S at 1.43 Å, 0 to 1 O at 1.21–1.39 Å, 0 to 1 Cu at 1.82–1.89 Å

2) P2_1/c, 263.4 Å³ per formula unit, energy above the lowest 0.0 kJ/mol; a = 7.616 Å, b = 8.273 Å, c = 8.791 Å, β = 108.0 °
   Cu: 4 O at 1.94 Å
   S: 4 O at 1.43–1.53 Å
   N: 1 O at 1.10 Å
   O: 0 to 1 O at 1.21 Å, 0 to 1 S at 1.43–1.53 Å, 0 to 1 Cu at 1.94 Å, 0 to 1 N at 1.10 Å

Crystal structures of CuN3 (±7 meV/atom)

a) Fdd2, 50.1 Å³ per formula unit, energy above the lowest 0 meV/atom; a = 11.534 Å, b = 12.109 Å, c = 5.740 Å
   Cu (0.102, 0.071, 0.137): 4 N at 1.92–2.22 Å
   N (0.150, 0.107, 0.623): 2 N at 1.15–1.20 Å
   N (0.142, 0.078, 0.813): 1 N at 1.15 Å, 1 Cu at 1.92 Å
   N (0.165, 0.140, 0.426): 1 N at 1.20 Å, 3 Cu at 2.00–2.22 Å
b) I4_1/amd, 52.9 Å³ per formula unit, energy above the lowest 24 meV/atom; a = 8.473 Å, c = 5.890 Å; origin choice 2
   Cu (0.750, 0.750, 0.250): 2 N at 1.88 Å
   N (0.796, 0.750, 0.937): 1 N at 1.17 Å, 1 Cu at 1.88 Å
   N (0.250, 0.750, 0.750): 2 N at 1.17 Å

Crystal structures of CuNi4O5 (±1.5 kcal/mol)

1) I4/mmm, 90.7 Å³ per formula unit, relative energy 2.6 kcal/mol; a = 2.920 Å, c = 21.271 Å
   Cu: 6 O at 2.07–2.22 Å
   Ni: 6 O at 2.05–2.16 Å
   O: 0 to 4 Cu at 2.07–2.22 Å, 2 to 6 Ni at 2.05–2.16 Å
2) P-1, 91.1 Å³ per formula unit, relative energy 0.0 kcal/mol; a = 2.976 Å, b = 5.077 Å, c = 12.151 Å, α = 95.1 °, β = 94.7 °, γ = 91.6 °
   Cu: 6 O at 2.00–2.34 Å
   Ni: 6 O at 2.00–2.17 Å
   O: 4 to 6 Ni at 2.00–2.17 Å, 0 to 2 Cu at 2.00–2.34 Å

Crystal structures of CuP2O6 (±1.4 kcal/mol)

1) P-1, 100.7 Å³ per formula unit, relative energy 1.2 kcal/mol; a = 4.930 Å, b = 6.296 Å, c = 6.939 Å, α = 84.1 °, β = 75.3 °, γ = 75.5 °
   Cu: 6 O at 1.94–2.44 Å
   P: 4 O at 1.47–1.61 Å
   O: 1 to 2 P at 1.47–1.61 Å, 0 to 2 Cu at 1.94–2.44 Å

2) C2/c, 105.4 Å³ per formula unit, relative energy 0.0 kcal/mol; a = 12.502 Å, b = 8.053 Å, c = 9.538 Å, β = 118.6 °
   Cu: 6 O at 1.92–2.46 Å
   P: 4 O at 1.47–1.59 Å
   O: 1 to 2 P at 1.47–1.59 Å, 0 to 2 Cu at 1.92–2.46 Å